Relaxed crystal structure (computed, from a machine-learned potential, ±1.2 kcal/mol per atom)

MgH14SeO11
Space group P2_12_12_1 (No. 19), 108 atoms in the conventional cell
Cell: a = 6.774 Å, b = 11.998 Å, c = 12.188 Å
Mg ×4 at 0.7109 0.6465 0.3349; neighbours 6 O at 2.03–2.11 Å
H ×4 at 0.6520 0.5308 0.5174; neighbours 1 O at 0.98 Å
H ×4 at 0.8795 0.5578 0.5160; neighbours 1 O at 0.98 Å
H ×4 at 0.4518 0.4778 0.3287; neighbours 1 O at 0.98 Å
H ×4 at 0.5022 0.5002 0.2070; neighbours 1 O at 0.98 Å
H ×4 at 0.0584 0.5279 0.3277; neighbours 1 O at 0.97 Å
H ×4 at 0.9985 0.5692 0.2096; neighbours 1 O at 0.98 Å
H ×4 at 0.5514 0.7018 0.1392; neighbours 1 O at 0.98 Å
H ×4 at 0.7301 0.7806 0.1566; neighbours 1 O at 0.97 Å
H ×4 at 0.7740 0.8586 0.3868; neighbours 1 O at 0.98 Å
H ×4 at 0.9736 0.8114 0.3368; neighbours 1 O at 0.98 Å
H ×4 at 0.4204 0.7185 0.4715; neighbours 1 O at 0.97 Å
H ×4 at 0.3529 0.7502 0.3518; neighbours 1 O at 0.98 Å
H ×4 at 0.2037 0.7712 0.1916; neighbours 1 O at 0.98 Å
H ×4 at 0.2561 0.8871 0.2374; neighbours 1 O at 0.97 Å
Se ×4 at 0.7482 0.0746 0.4694; neighbours 4 O at 1.63–1.65 Å
O ×4 at 0.6757 0.1945 0.4218; neighbours 1 Se at 1.63 Å
O ×4 at 0.7364 0.0728 0.6040; neighbours 1 Se at 1.64 Å
O ×4 at 0.9728 0.0488 0.4283; neighbours 1 Se at 1.63 Å
O ×4 at 0.6052 0.9745 0.4206; neighbours 1 Se at 1.65 Å
O ×4 at 0.7519 0.5808 0.4867; neighbours 2 H at 0.98 Å, 1 Mg at 2.03 Å
O ×4 at 0.5592 0.5031 0.2809; neighbours 2 H at 0.98 Å, 1 Mg at 2.11 Å
O ×4 at 0.9776 0.5814 0.2882; neighbours 2 H at 0.97 Å, 1 Mg at 2.05 Å
O ×4 at 0.6717 0.7116 0.1827; neighbours 2 H at 0.97 Å, 1 Mg at 2.03 Å
O ×4 at 0.8573 0.7924 0.3809; neighbours 2 H at 0.98 Å, 1 Mg at 2.09 Å
O ×4 at 0.4525 0.7105 0.3943; neighbours 2 H at 0.97 Å, 1 Mg at 2.04 Å
O ×4 at 0.1894 0.8180 0.2565; neighbours 2 H at 0.97 Å
Volume 247.6 Å³ per formula unit, formation energy -788 kcal/mol